# Relaxed crystal structures (computed, from a machine-learned potential, ±1.2 kcal/mol per atom)

Nd2Ni2Cd
Space group P4/mbm (No. 127), 10 atoms in the conventional cell
Cell: a = 7.477 Å, c = 3.744 Å
Nd ×4 at 0.6764 0.1764 0.5000; neighbours 6 Ni at 2.86–2.93 Å, 4 Cd at 3.33 Å, 7 Nd at 3.73–3.90 Å
Cd ×2 at 0.0000 0.0000 0.0000; neighbours 4 Ni at 2.98 Å, 8 Nd at 3.33 Å
Ni ×4 at 0.6192 0.8808 0.0000; neighbours 1 Ni at 2.52 Å, 6 Nd at 2.86–2.93 Å, 2 Cd at 2.98 Å
Volume 104.7 Å³ per formula unit, formation energy -45 kcal/mol

Nd23Ni7Cd4
Space group P6_3mc (No. 186), 68 atoms in the conventional cell
Cell: a = 9.750 Å, c = 22.057 Å
Nd ×6 at 0.4129 0.2065 0.2212; neighbours 3 Ni at 2.82–3.67 Å, 2 Cd at 3.55 Å, 10 Nd at 3.59–3.71 Å
Nd ×6 at 0.5864 0.7932 0.4471; neighbours 2 Ni at 2.77–2.84 Å, 2 Cd at 3.55 Å, 10 Nd at 3.62–3.72 Å
Nd ×6 at 0.4208 0.2104 0.4910; neighbours 1 Cd at 3.33 Å, 11 Nd at 3.48–3.96 Å, 2 Ni at 3.51 Å
Nd ×6 at 0.7461 0.8731 0.1350; neighbours 4 Ni at 2.79–3.52 Å, 1 Cd at 3.33 Å, 10 Nd at 3.48–3.78 Å
Nd ×6 at 0.9143 0.4571 0.3568; neighbours 2 Cd at 3.33 Å, 2 Ni at 3.40–3.54 Å, 10 Nd at 3.50–3.67 Å
Nd ×2 at 0.0000 0.0000 0.4940; neighbours 3 Ni at 2.84 Å, 3 Cd at 3.41 Å, 9 Nd at 3.55–3.78 Å
Nd ×6 at 0.9199 0.4600 0.0852; neighbours 3 Ni at 2.89–2.95 Å, 11 Nd at 3.66–3.72 Å
Nd ×6 at 0.5975 0.7987 0.2833; neighbours 3 Ni at 2.84 Å, 3 Cd at 3.43–3.47 Å, 9 Nd at 3.50–3.86 Å
Nd ×2 at 0.3333 0.6667 0.1438; neighbours 3 Ni at 2.86 Å, 12 Nd at 3.49–3.96 Å
Cd ×2 at 0.0000 0.0000 0.2505; neighbours 3 Cd at 3.05 Å, 9 Nd at 3.33–3.55 Å
Cd ×6 at 0.2122 0.1061 0.3627; neighbours 3 Cd at 3.05–3.10 Å, 9 Nd at 3.33–3.55 Å
Ni ×6 at 0.0431 0.5216 0.2106; neighbours 9 Nd at 2.82–3.52 Å
Ni ×2 at 0.3333 0.6667 0.3626; neighbours 9 Nd at 2.84–3.54 Å
Ni ×6 at 0.2846 0.1423 0.0623; neighbours 9 Nd at 2.77–3.67 Å
Volume 908.0 Å³ per formula unit, formation energy -199 kcal/mol

Cd2Nd2O5
Space group Cm (No. 8), 18 atoms in the conventional cell
Cell: a = 17.694 Å, b = 4.559 Å, c = 3.687 Å, β = 90.20 °
Nd ×2 at 0.0193 0.0000 0.0007; neighbours 6 O at 2.26–2.54 Å
Nd ×2 at 0.3086 0.5000 0.9993; neighbours 6 O at 2.21–2.71 Å
Cd ×2 at 0.1201 0.5000 0.5012; neighbours 5 O at 2.11–2.38 Å
Cd ×2 at 0.4159 0.0000 0.5010; neighbours 4 O at 2.19–2.28 Å
O ×2 at 0.0934 0.0000 0.5017; neighbours 2 Nd at 2.26 Å, 2 Cd at 2.33 Å
O ×2 at 0.4209 0.5000 0.4995; neighbours 2 Cd at 2.28 Å, 4 Nd at 2.54–2.71 Å
O ×2 at 0.2396 0.5000 0.4980; neighbours 1 Cd at 2.11 Å, 2 Nd at 2.21 Å
O ×2 at 0.0349 0.5000 0.9988; neighbours 2 Nd at 2.30 Å, 2 Cd at 2.38 Å
O ×2 at 0.3490 0.0000 0.9997; neighbours 2 Cd at 2.19 Å, 2 Nd at 2.39 Å
Volume 148.7 Å³ per formula unit, formation energy -520 kcal/mol

CdNdTiSbO7
Space group Imma (No. 74), 44 atoms in the conventional cell
Cell: a = 7.169 Å, b = 7.368 Å, c = 10.173 Å
Nd ×4 at 0.5000 0.0000 0.0000; neighbours 8 O at 2.27–2.57 Å
Ti ×4 at 0.7500 0.2500 0.2500; neighbours 6 O at 1.94 Å
Cd ×4 at 0.2500 0.7500 0.2500; neighbours 8 O at 2.16–2.62 Å
Sb ×4 at 0.0000 0.5000 0.0000; neighbours 6 O at 1.95–2.00 Å
O ×4 at 0.5000 0.2500 0.1764; neighbours 2 Ti at 1.94 Å, 2 Nd at 2.57 Å
O ×4 at 0.0000 0.7500 0.0766; neighbours 2 Sb at 2.00 Å, 2 Cd at 2.51 Å
O ×16 at 0.7008 0.0564 0.3768; neighbours 1 Sb at 1.95 Å, 1 Ti at 1.96 Å, 1 Nd at 2.52 Å, 1 Cd at 2.62 Å
O ×4 at 0.5000 0.2500 0.8691; neighbours 2 Cd at 2.16 Å, 2 Nd at 2.27 Å
Volume 134.3 Å³ per formula unit, formation energy -674 kcal/mol

* * *

Nd4PdCd
Space group F-43m (No. 216), 96 atoms in the conventional cell
Cell: a = 13.910 Å
Nd ×16 at 0.6033 0.1033 0.1033; neighbours 3 Pd at 2.91 Å, 3 Cd at 3.41 Å, 9 Nd at 3.59–4.06 Å
Nd ×24 at 0.4415 0.2500 0.2500; neighbours 2 Pd at 2.91 Å, 2 Cd at 3.55 Å, 10 Nd at 3.66–3.77 Å
Nd ×24 at 0.3158 0.0000 0.5000; neighbours 2 Cd at 3.36 Å, 2 Pd at 3.59 Å, 10 Nd at 3.59–3.69 Å
Cd ×16 at 0.3296 0.3296 0.8296; neighbours 3 Cd at 3.13 Å, 9 Nd at 3.36–3.55 Å
Pd ×16 at 0.3943 0.3943 0.3943; neighbours 9 Nd at 2.91–3.59 Å
Volume 168.2 Å³ per formula unit, formation energy -57 kcal/mol
Same arrangement of atoms: Tb4RhIn, MgLa4Ru, MgNd4Pt, Zr4MoNi

NdPdCd
Space group P-62m (No. 189), 9 atoms in the conventional cell
Cell: a = 7.587 Å, c = 4.008 Å
Nd ×3 at 0.5919 0.0000 0.0000; neighbours 5 Pd at 3.05–3.10 Å, 6 Cd at 3.27–3.37 Å, 6 Nd at 3.98–4.01 Å
Cd ×3 at 0.2509 0.0000 0.5000; neighbours 4 Pd at 2.76–2.89 Å, 6 Nd at 3.27–3.37 Å, 2 Cd at 3.30 Å
Pd ×2 at 0.3333 0.6667 0.5000; neighbours 3 Cd at 2.89 Å, 6 Nd at 3.05 Å
Pd ×1 at 0.0000 0.0000 0.0000; neighbours 6 Cd at 2.76 Å, 3 Nd at 3.10 Å
Volume 66.6 Å³ per formula unit, formation energy -50 kcal/mol
Same arrangement of atoms: DyPdPb, LaPdIn, LuAuIn, SmNiIn

Nd23Pt7Cd4
Space group P6_3mc (No. 186), 68 atoms in the conventional cell
Cell: a = 9.924 Å, c = 22.370 Å
Nd ×6 at 0.4134 0.2067 0.2220; neighbours 3 Pt at 2.89–3.72 Å, 2 Cd at 3.58–3.61 Å, 10 Nd at 3.63–3.78 Å
Nd ×6 at 0.5883 0.7942 0.4455; neighbours 2 Pt at 2.86–2.89 Å, 2 Cd at 3.58 Å, 10 Nd at 3.61–3.80 Å
Nd ×6 at 0.4197 0.2099 0.4908; neighbours 1 Cd at 3.37 Å, 2 Pt at 3.58 Å, 11 Nd at 3.59–3.96 Å
Nd ×6 at 0.7430 0.8715 0.1385; neighbours 4 Pt at 2.87–3.51 Å, 1 Cd at 3.36 Å, 10 Nd at 3.47–3.95 Å
Nd ×6 at 0.9137 0.4569 0.3571; neighbours 2 Cd at 3.37 Å, 2 Pt at 3.50–3.61 Å, 10 Nd at 3.56–3.72 Å
Nd ×2 at 0.0000 0.0000 0.4919; neighbours 3 Pt at 2.91 Å, 3 Cd at 3.43 Å, 9 Nd at 3.61–3.95 Å
Nd ×6 at 0.9210 0.4605 0.0841; neighbours 3 Pt at 2.94–3.00 Å, 11 Nd at 3.73–3.79 Å
Nd ×6 at 0.6035 0.8017 0.2841; neighbours 3 Pt at 2.89–2.92 Å, 3 Cd at 3.44–3.49 Å, 9 Nd at 3.47–4.02 Å
Nd ×2 at 0.3333 0.6667 0.1401; neighbours 3 Pt at 2.91 Å, 12 Nd at 3.52–3.97 Å
Cd ×2 at 0.0000 0.0000 0.2515; neighbours 3 Cd at 3.10 Å, 9 Nd at 3.36–3.61 Å
Cd ×6 at 0.2142 0.1071 0.3627; neighbours 3 Cd at 3.10–3.19 Å, 9 Nd at 3.37–3.58 Å
Pt ×6 at 0.0462 0.5231 0.2092; neighbours 9 Nd at 2.89–3.51 Å
Pt ×2 at 0.3333 0.6667 0.3612; neighbours 9 Nd at 2.89–3.61 Å
Pt ×6 at 0.2835 0.1417 0.0634; neighbours 9 Nd at 2.86–3.72 Å
Volume 954.0 Å³ per formula unit, formation energy -472 kcal/mol
Same arrangement of atoms: Mg4Sm23Pt7, Mg4Pr23Pt7, Mg4La23Ni7, Nd23Ni7Cd4